Crystal structures (calculated, machine-learned potential, ±3 kJ/mol per atom)

Na5Hf2Nb2Si5PO24
Space group P1 (No. 1), 117 atoms in the conventional cell
Cell: a = 8.936 Å, b = 8.947 Å, c = 22.129 Å, α = 89.82 °, β = 89.85 °, γ = 60.09 °
Na: neighbours 6 to 8 O at 2.32–3.03 Å
Hf: neighbours 6 O at 1.98–2.20 Å
Nb: neighbours 6 O at 1.86–2.11 Å
Si: neighbours 4 O at 1.58–1.68 Å
P: neighbours 4 O at 1.51–1.56 Å
O: neighbours 0 to 1 Si at 1.58–1.68 Å, 0 to 1 Hf at 1.98–2.20 Å, 0 to 3 Na at 2.32–3.03 Å, 0 to 1 Nb at 1.86–2.11 Å, 0 to 1 P at 1.51–1.56 Å
Volume 511.2 Å³ per formula unit, formation energy -11273 kJ/mol

FeNb2VSe10
Space group Pm (No. 6), 14 atoms in the conventional cell
Cell: a = 9.166 Å, b = 3.456 Å, c = 9.951 Å, β = 112.84 °
Nb ×1 at 0.2761 0.5000 0.3689; neighbours 8 Se at 2.62–2.75 Å
Nb ×1 at 0.7236 0.0000 0.6356; neighbours 8 Se at 2.62–2.72 Å
V ×1 at 0.4539 0.0000 0.0873; neighbours 6 Se at 2.32–2.64 Å
Fe ×1 at 0.5478 0.5000 0.9017; neighbours 6 Se at 2.35–2.46 Å
Se ×1 at 0.0425 0.0000 0.2469; neighbours 1 Se at 2.34 Å, 2 Nb at 2.65 Å
Se ×1 at 0.9588 0.5000 0.7567; neighbours 1 Se at 2.35 Å, 2 Nb at 2.66 Å
Se ×1 at 0.6609 0.5000 0.1574; neighbours 1 Fe at 2.35 Å, 2 V at 2.46 Å
Se ×1 at 0.3488 0.0000 0.8342; neighbours 1 V at 2.32 Å, 2 Fe at 2.41 Å
Se ×1 at 0.1599 0.0000 0.5021; neighbours 1 Se at 2.34 Å, 2 Nb at 2.64 Å
Se ×1 at 0.8375 0.5000 0.5013; neighbours 1 Se at 2.35 Å, 2 Nb at 2.64 Å
Se ×1 at 0.4892 0.0000 0.3637; neighbours 3 Nb at 2.62–2.72 Å, 1 V at 2.64 Å
Se ×1 at 0.5126 0.5000 0.6436; neighbours 1 Fe at 2.46 Å, 3 Nb at 2.62–2.75 Å
Se ×1 at 0.2471 0.5000 0.0883; neighbours 2 V at 2.57 Å, 1 Nb at 2.70 Å
Se ×1 at 0.7412 0.0000 0.9123; neighbours 2 Fe at 2.45 Å, 1 Nb at 2.69 Å
Volume 290.5 Å³ per formula unit, formation energy -931 kJ/mol

CoGd6Cl10
Space group P-1 (No. 2), 17 atoms in the conventional cell
Cell: a = 7.059 Å, b = 8.689 Å, c = 8.781 Å, α = 110.48 °, β = 107.87 °, γ = 96.89 °
Gd ×2 at 0.8679 0.2453 0.9507; neighbours 5 Cl at 2.77–2.87 Å
Gd ×2 at 0.0159 0.8889 0.6842; neighbours 5 Cl at 2.69–2.91 Å
Gd ×2 at 0.3808 0.1990 0.1514; neighbours 5 Cl at 2.69–2.89 Å
Co ×1 at 0.0000 0.0000 0.0000
Cl ×2 at 0.9028 0.1646 0.6275; neighbours 3 Gd at 2.77–2.86 Å
Cl ×2 at 0.4443 0.0766 0.8240; neighbours 4 Gd at 2.84–2.91 Å
Cl ×2 at 0.1912 0.6331 0.7323; neighbours 3 Gd at 2.77–2.88 Å
Cl ×2 at 0.2555 0.4608 0.0798; neighbours 3 Gd at 2.74–2.87 Å
Cl ×2 at 0.6194 0.7124 0.5235; neighbours 2 Gd at 2.69 Å
Volume 464.4 Å³ per formula unit, formation energy -3423 kJ/mol

Ag3Mo3AsO13
Space group P-1 (No. 2), 40 atoms in the conventional cell
Cell: a = 8.018 Å, b = 8.180 Å, c = 9.627 Å, α = 113.37 °, β = 99.60 °, γ = 105.52 °
Ag ×2 at 0.3873 0.6485 0.4197; neighbours 5 O at 2.30–2.73 Å
Ag ×2 at 0.0955 0.3583 0.5662; neighbours 6 O at 2.33–2.75 Å
Ag ×2 at 0.2510 0.5293 0.0317; neighbours 5 O at 2.34–2.55 Å
Mo ×2 at 0.3005 0.0872 0.7521; neighbours 6 O at 1.71–2.39 Å
Mo ×2 at 0.1179 0.9439 0.2369; neighbours 6 O at 1.71–2.24 Å
Mo ×2 at 0.4818 0.2088 0.1384; neighbours 6 O at 1.72–2.30 Å
As ×2 at 0.9451 0.2737 0.1658; neighbours 4 O at 1.67–1.71 Å
O ×2 at 0.2265 0.7955 0.2510; neighbours 1 Mo at 1.71 Å, 2 Ag at 2.44–2.73 Å
O ×2 at 0.4577 0.2631 0.7352; neighbours 1 Mo at 1.72 Å, 2 Ag at 2.30–2.55 Å
O ×2 at 0.4066 0.3165 0.0272; neighbours 2 Mo at 1.76–2.39 Å, 1 Ag at 2.39 Å
O ×2 at 0.0802 0.4567 0.3413; neighbours 1 As at 1.67 Å, 3 Ag at 2.34–2.59 Å
O ×2 at 0.9150 0.0676 0.1794; neighbours 1 As at 1.70 Å, 2 Mo at 2.21–2.24 Å
O ×2 at 0.7463 0.3097 0.1266; neighbours 1 As at 1.71 Å, 1 Mo at 2.10 Å, 1 Ag at 2.38 Å
O ×2 at 0.0270 0.2648 0.0149; neighbours 1 As at 1.68 Å, 1 Mo at 2.20 Å, 1 Ag at 2.34 Å
O ×2 at 0.4426 0.0103 0.8769; neighbours 3 Mo at 1.91–2.30 Å
O ×2 at 0.2603 0.0657 0.1342; neighbours 2 Mo at 1.83–1.96 Å
O ×2 at 0.5576 0.3775 0.3360; neighbours 1 Mo at 1.72 Å, 2 Ag at 2.42–2.75 Å
O ×2 at 0.7634 0.1114 0.4272; neighbours 1 Mo at 1.71 Å, 2 Ag at 2.60–2.66 Å
O ×2 at 0.1089 0.1858 0.7409; neighbours 2 Mo at 1.92 Å, 1 Ag at 2.60 Å
O ×2 at 0.2173 0.1437 0.4204; neighbours 1 Mo at 1.72 Å, 1 Ag at 2.33 Å
Volume 265.6 Å³ per formula unit, formation energy -2926 kJ/mol